Relaxed crystal structure (computed, machine-learned potential, ±0.03 eV/atom)

MnZnTe2
Space group P-4m2 (No. 115), 4 atoms in the conventional cell
Cell: a = 4.370 Å, c = 6.270 Å
Mn ×1 at 0.0000 0.0000 0.5000; neighbours 4 Te at 2.73 Å
Zn ×1 at 0.5000 0.5000 0.0000; neighbours 4 Te at 2.65 Å
Te ×2 at 0.0000 0.5000 0.7609; neighbours 2 Zn at 2.65 Å, 2 Mn at 2.73 Å
Volume 119.7 Å³ per formula unit, formation energy -0.585 eV/atom
Same arrangement of atoms: CuInTe2, Mg2SeS, CuInSe2, Ga2BiAs